# Crystal structures of LiCo3SbP6O24 (computed, machine-learned potential, ±20 kJ/mol)

A) P1, 403.9 Å³ per formula unit, relative energy 73.0 kJ/mol; a = 8.198 Å, b = 8.207 Å, c = 8.325 Å, α = 60.9 °, β = 61.2 °, γ = 60.5 °
   Li: 5 O at 2.15–2.27 Å
   Co: 6 O at 1.77–2.08 Å
   Sb: 6 O at 1.92–1.94 Å
   P: 4 O at 1.49–1.58 Å
   O: 1 P at 1.49–1.58 Å, 0 to 1 Co at 1.77–2.08 Å, 0 to 1 Sb at 1.92–1.94 Å, 0 to 1 Li at 2.15–2.27 Å

B) P1, 498.7 Å³ per formula unit, relative energy 1791.8 kJ/mol; a = 7.502 Å, b = 8.006 Å, c = 9.514 Å, α = 106.0 °, β = 108.8 °, γ = 99.7 °
   Li: 4 O at 1.89–2.30 Å
   Co: 4 to 5 O at 1.70–2.38 Å
   Sb: 5 O at 1.96–2.26 Å
   P: 2 to 4 O at 1.45–1.69 Å
   O: 0 to 2 P at 1.45–1.69 Å, 0 to 2 Co at 1.70–2.38 Å, 0 to 1 O at 1.35–1.54 Å, 0 to 1 Sb at 1.96–2.26 Å, 0 to 1 Li at 1.89–2.30 Å

C) R3, 400.3 Å³ per formula unit, relative energy 0.0 kJ/mol; a = 8.015 Å, c = 21.586 Å
   Li: 3 O at 2.05 Å
   Co: 6 O at 1.82–2.02 Å
   Sb: 6 O at 1.94–1.96 Å
   P: 4 O at 1.51–1.55 Å
   O: 1 P at 1.51–1.55 Å, 0 to 1 Co at 1.82–2.02 Å, 0 to 1 Li at 2.05 Å, 0 to 1 Sb at 1.94–1.96 Å


# Crystal structures of CoSbO4 (±7 meV/atom)

1) Imma, 70.7 Å³ per formula unit, energy above the lowest 10 meV/atom; a = 5.627 Å, b = 6.167 Å, c = 8.147 Å
   Co (0.750, 0.750, 0.250): 6 O at 1.91–1.93 Å
   Sb (0.000, 0.500, 0.000): 6 O at 1.97–2.03 Å
   O (0.234, 0.750, 0.013): 1 Co at 1.93 Å, 2 Sb at 2.03 Å
   O (0.000, 0.459, 0.761): 2 Co at 1.91 Å, 1 Sb at 1.97 Å
2) I-4m2, 67.4 Å³ per formula unit, energy above the lowest 0 meV/atom; a = 3.845 Å, c = 9.118 Å
   Co (0.000, 0.500, 0.750): 6 O at 1.88–1.95 Å
   Sb (0.500, 0.500, 0.500): 6 O at 1.95–1.96 Å
   O (0.500, 0.500, 0.287): 1 Sb at 1.95 Å, 2 Co at 1.95 Å
   O (0.500, 0.000, 0.456): 1 Co at 1.88 Å, 2 Sb at 1.96 Å